## Crystal structures (computed, from a machine-learned potential, ±1.2 kcal/mol per atom)

### CuW3Cl7
Space group Pn-3 (No. 201), 88 atoms in the conventional cell
Cell: a = 12.739 Å
Cu ×8; neighbours 3 Cl at 2.26 Å
W ×24; neighbours 5 Cl at 2.45–2.50 Å, 4 W at 2.60 Å
Cl ×8; neighbours 3 W at 2.50 Å
Cl ×24; neighbours 3 W at 2.47–2.49 Å
Cl ×24; neighbours 1 Cu at 2.26 Å, 1 W at 2.45 Å
Volume 258.4 Å³ per formula unit, formation energy -212 kcal/mol
Same arrangement of atoms: CuMo3Cl7, CuW3Br7, CuMo3Br7

### ZnCr2S5
Space group P2_1/m (No. 11), 16 atoms in the conventional cell
Cell: a = 6.192 Å, b = 3.583 Å, c = 13.662 Å, β = 90.20 °
Zn ×2; neighbours 4 S at 2.24–2.41 Å
Cr ×2; neighbours 6 S at 2.34–2.45 Å
Cr ×2; neighbours 6 S at 2.34–2.45 Å
S ×2; neighbours 1 S at 2.13 Å, 1 Zn at 2.41 Å, 2 Cr at 2.45 Å
S ×2; neighbours 1 S at 2.13 Å, 1 Zn at 2.40 Å, 2 Cr at 2.45 Å
S ×2; neighbours 2 Zn at 2.24 Å, 2 Cr at 2.41 Å
S ×2; neighbours 3 Cr at 2.34–2.38 Å
S ×2; neighbours 3 Cr at 2.34–2.38 Å
Volume 151.5 Å³ per formula unit, formation energy -139 kcal/mol

### Li4CrVTe2O12
Space group P1 (No. 1), 20 atoms in the conventional cell
Cell: a = 4.987 Å, b = 5.269 Å, c = 7.312 Å, α = 85.94 °, β = 89.98 °, γ = 89.70 °
Li ×1; neighbours 6 O at 1.92–2.38 Å
Li ×1; neighbours 6 O at 1.90–2.35 Å
Li ×1; neighbours 6 O at 1.92–2.16 Å
Li ×1; neighbours 6 O at 1.98–2.22 Å
V ×1; neighbours 6 O at 1.70–2.06 Å
Cr ×1; neighbours 6 O at 1.94–2.03 Å
Te ×1; neighbours 6 O at 1.86–2.07 Å
Te ×1; neighbours 6 O at 1.86–2.18 Å
O ×1; neighbours 1 V at 1.79 Å, 1 Te at 2.03 Å, 2 Li at 2.05–2.28 Å
O ×1; neighbours 1 Te at 1.87 Å, 2 Li at 1.99–2.16 Å, 1 Cr at 2.03 Å
O ×1; neighbours 1 Te at 1.90 Å, 1 Cr at 1.94 Å, 2 Li at 1.99–2.15 Å
O ×1; neighbours 1 Te at 1.86 Å, 2 Li at 1.96–2.17 Å, 1 V at 2.06 Å
O ×1; neighbours 1 Te at 1.90 Å, 2 Li at 1.92–2.21 Å, 1 Cr at 1.95 Å
O ×1; neighbours 1 V at 1.70 Å, 2 Li at 2.05–2.35 Å, 1 Te at 2.18 Å
O ×1; neighbours 1 Te at 1.86 Å, 2 Li at 1.92–2.15 Å, 1 V at 2.05 Å
O ×1; neighbours 1 Te at 1.87 Å, 2 Li at 1.93–2.09 Å, 1 Cr at 2.00 Å
O ×1; neighbours 1 V at 1.76 Å, 2 Li at 2.05–2.38 Å, 1 Te at 2.07 Å
O ×1; neighbours 1 Te at 1.88 Å, 2 Li at 1.90–2.08 Å, 1 Cr at 2.00 Å
O ×1; neighbours 1 Te at 1.89 Å, 2 Li at 1.98–2.17 Å, 1 Cr at 1.99 Å
O ×1; neighbours 1 Te at 1.87 Å, 2 Li at 1.98–2.22 Å, 1 V at 2.03 Å
Volume 191.7 Å³ per formula unit, formation energy -873 kcal/mol

### Li2Fe3SnO8
Space group Cm (No. 8), 56 atoms in the conventional cell
Cell: a = 10.149 Å, b = 5.881 Å, c = 9.595 Å, β = 90.39 °
Li ×2; neighbours 4 O at 1.92–2.01 Å
Li ×2; neighbours 4 O at 1.79–1.92 Å
Li ×2; neighbours 4 O at 1.77–1.96 Å
Li ×2; neighbours 4 O at 1.91–2.05 Å
Fe ×2; neighbours 6 O at 1.94–2.02 Å
Fe ×4; neighbours 6 O at 1.94–2.04 Å
Fe ×4; neighbours 6 O at 1.98–2.07 Å
Fe ×2; neighbours 6 O at 1.86–1.96 Å
Sn ×2; neighbours 6 O at 2.03–2.08 Å
Sn ×2; neighbours 6 O at 2.01–2.16 Å
O ×2; neighbours 1 Li at 1.96 Å, 2 Fe at 1.99 Å, 1 Sn at 2.03 Å
O ×4; neighbours 1 Li at 1.91 Å, 2 Fe at 2.01 Å, 1 Sn at 2.08 Å
O ×2; neighbours 3 Fe at 1.97 Å, 1 Li at 1.97 Å
O ×2; neighbours 1 Li at 1.77 Å, 3 Fe at 1.94 Å
O ×2; neighbours 1 Li at 1.79 Å, 3 Fe at 1.86–1.98 Å
O ×4; neighbours 1 Li at 1.95 Å, 2 Fe at 1.96–2.03 Å, 1 Sn at 2.08 Å
O ×2; neighbours 1 Li at 1.93 Å, 2 Fe at 2.04 Å, 1 Sn at 2.08 Å
O ×4; neighbours 1 Li at 1.92 Å, 1 Sn at 2.01 Å, 2 Fe at 2.02–2.04 Å
O ×2; neighbours 1 Li at 1.92 Å, 2 Fe at 1.98 Å, 1 Sn at 2.10 Å
O ×4; neighbours 2 Fe at 1.88–2.07 Å, 1 Li at 2.01 Å, 1 Sn at 2.16 Å
O ×2; neighbours 3 Fe at 1.86–2.01 Å, 1 Li at 2.05 Å
O ×2; neighbours 1 Li at 1.90 Å, 1 Sn at 2.01 Å, 2 Fe at 2.03 Å
Volume 143.2 Å³ per formula unit, formation energy -587 kcal/mol

### Ni3MnCr2P6O24
Space group P1 (No. 1), 36 atoms in the conventional cell
Cell: a = 8.118 Å, b = 8.118 Å, c = 8.217 Å, α = 61.90 °, β = 61.98 °, γ = 61.99 °
Mn ×1; neighbours 6 O at 1.80–1.93 Å
Cr ×1; neighbours 6 O at 1.97–2.05 Å
Cr ×1; neighbours 6 O at 1.96–2.03 Å
Ni ×1; neighbours 6 O at 1.84–2.08 Å
Ni ×1; neighbours 6 O at 1.93–2.09 Å
Ni ×1; neighbours 6 O at 1.84–2.06 Å
P ×1; neighbours 4 O at 1.47–1.60 Å
P ×1; neighbours 4 O at 1.47–1.60 Å
P ×1; neighbours 4 O at 1.47–1.60 Å
P ×1; neighbours 4 O at 1.50–1.55 Å
P ×1; neighbours 4 O at 1.48–1.58 Å
P ×1; neighbours 4 O at 1.50–1.57 Å
O ×1; neighbours 1 P at 1.47 Å, 1 Ni at 1.93 Å
O ×1; neighbours 1 P at 1.47 Å, 1 Ni at 1.94 Å
O ×1; neighbours 1 P at 1.55 Å, 1 Cr at 1.97 Å, 1 Ni at 2.08 Å
O ×1; neighbours 1 P at 1.47 Å, 1 Ni at 1.95 Å
O ×1; neighbours 1 P at 1.53 Å, 1 Mn at 1.80 Å
O ×1; neighbours 1 P at 1.53 Å, 1 Cr at 2.01 Å, 1 Ni at 2.09 Å
O ×1; neighbours 1 P at 1.58 Å, 1 Ni at 1.89 Å, 1 Cr at 2.04 Å
O ×1; neighbours 1 P at 1.53 Å, 1 Cr at 2.00 Å, 1 Ni at 2.06 Å
O ×1; neighbours 1 P at 1.48 Å, 1 Ni at 1.95 Å
O ×1; neighbours 1 P at 1.54 Å, 1 Cr at 1.99 Å, 1 Ni at 2.08 Å
O ×1; neighbours 1 P at 1.60 Å, 1 Mn at 1.92 Å, 1 Cr at 2.04 Å
O ×1; neighbours 1 P at 1.50 Å, 1 Ni at 1.87 Å
O ×1; neighbours 1 P at 1.52 Å, 1 Mn at 1.81 Å
O ×1; neighbours 1 P at 1.57 Å, 1 Ni at 1.95 Å, 1 Cr at 2.04 Å
O ×1; neighbours 1 P at 1.58 Å, 1 Ni at 1.88 Å, 1 Cr at 2.02 Å
O ×1; neighbours 1 P at 1.52 Å, 1 Mn at 1.82 Å
O ×1; neighbours 1 P at 1.57 Å, 1 Ni at 1.93 Å, 1 Cr at 2.03 Å
O ×1; neighbours 1 P at 1.60 Å, 1 Mn at 1.93 Å, 1 Cr at 2.03 Å
O ×1; neighbours 1 P at 1.55 Å, 1 Cr at 1.96 Å, 1 Ni at 2.06 Å
O ×1; neighbours 1 P at 1.51 Å, 1 Ni at 1.84 Å
O ×1; neighbours 1 P at 1.48 Å, 1 Ni at 1.95 Å
O ×1; neighbours 1 P at 1.60 Å, 1 Mn at 1.92 Å, 1 Cr at 2.05 Å
O ×1; neighbours 1 P at 1.50 Å, 1 Ni at 1.86 Å
O ×1; neighbours 1 P at 1.50 Å, 1 Ni at 1.84 Å
Volume 399.7 Å³ per formula unit, formation energy -1707 kcal/mol

### PrVO3
Space group P2_1/c (No. 14), 20 atoms in the conventional cell
Cell: a = 7.675 Å, b = 5.447 Å, c = 5.605 Å, β = 90.15 °
Pr ×4; neighbours 10 O at 2.37–3.26 Å
V ×2; neighbours 6 O at 1.98–2.04 Å
V ×2; neighbours 6 O at 1.98–2.05 Å
O ×4; neighbours 2 V at 1.99–2.04 Å, 3 Pr at 2.37–2.68 Å
O ×4; neighbours 2 V at 1.98–2.05 Å, 3 Pr at 2.37–2.68 Å
O ×4; neighbours 2 V at 1.98 Å, 4 Pr at 2.37–3.26 Å
Volume 58.6 Å³ per formula unit, formation energy -375 kcal/mol

### K2Al4Fe5H4Si5O24
Space group P1 (No. 1), 44 atoms in the conventional cell
Cell: a = 7.673 Å, b = 7.787 Å, c = 10.118 Å, α = 89.65 °, β = 72.33 °, γ = 74.84 °
K ×1; neighbours 8 O at 2.60–3.53 Å
K ×1; neighbours 7 O at 2.48–3.23 Å, 1 H at 2.78 Å
Al ×1; neighbours 4 O at 1.68–1.80 Å
Al ×1; neighbours 4 O at 1.73–1.80 Å
Al ×1; neighbours 5 O at 1.75–1.97 Å
Al ×1; neighbours 5 O at 1.77–1.90 Å
Fe ×1; neighbours 5 O at 1.95–2.52 Å
Fe ×1; neighbours 4 O at 1.85–1.97 Å
Fe ×1; neighbours 5 O at 1.93–2.42 Å
Fe ×1; neighbours 3 O at 1.85–1.93 Å
Fe ×1; neighbours 5 O at 1.89–2.08 Å
Si ×1; neighbours 4 O at 1.59–1.66 Å
Si ×1; neighbours 4 O at 1.58–1.66 Å
Si ×1; neighbours 4 O at 1.58–1.68 Å
Si ×1; neighbours 1 H at 1.47 Å, 3 O at 1.59–1.64 Å
Si ×1; neighbours 4 O at 1.61–1.65 Å
H ×1; neighbours 1 Si at 1.47 Å, 1 K at 2.78 Å
H ×1; neighbours 1 O at 1.02 Å
H ×1; neighbours 1 O at 0.98 Å
H ×1; neighbours 1 O at 0.97 Å
O ×1; neighbours 1 Si at 1.58 Å, 1 Fe at 1.95 Å, 1 K at 2.75 Å
O ×1; neighbours 1 Si at 1.62 Å, 2 Fe at 1.93–2.52 Å, 1 K at 2.65 Å
O ×1; neighbours 2 Al at 1.80 Å, 1 Fe at 1.89 Å
O ×1; neighbours 2 Si at 1.64–1.66 Å, 1 K at 2.81 Å
O ×1; neighbours 1 Si at 1.59 Å, 1 Al at 1.79 Å
O ×1; neighbours 1 Si at 1.63 Å, 2 Fe at 1.98–2.06 Å
O ×1; neighbours 1 Fe at 1.86 Å, 2 Al at 1.87–1.92 Å, 1 K at 2.90 Å
O ×1; neighbours 1 Si at 1.64 Å, 1 Al at 1.80 Å, 1 Fe at 2.16 Å, 1 K at 3.02 Å
O ×1; neighbours 1 H at 1.02 Å, 2 Fe at 1.92–1.96 Å, 1 K at 2.71 Å
O ×1; neighbours 1 Si at 1.61 Å, 1 Fe at 1.88 Å, 1 K at 2.60 Å
O ×1; neighbours 2 Si at 1.66–1.68 Å, 1 Fe at 2.42 Å
O ×1; neighbours 2 Si at 1.62 Å
O ×1; neighbours 1 H at 0.97 Å, 2 Fe at 1.97–2.09 Å, 1 K at 2.83 Å
O ×1; neighbours 1 Si at 1.64 Å, 1 Al at 1.77 Å, 1 Fe at 2.13 Å
O ×1; neighbours 1 Si at 1.58 Å, 1 Fe at 1.85 Å
O ×1; neighbours 1 Si at 1.59 Å, 1 Fe at 1.94 Å
O ×1; neighbours 3 Al at 1.75–1.84 Å, 1 K at 3.23 Å
O ×1; neighbours 1 Al at 1.73 Å, 2 Fe at 1.93–2.04 Å
O ×1; neighbours 1 H at 0.98 Å, 2 Al at 1.80–1.90 Å, 1 K at 2.63 Å
O ×1; neighbours 2 Al at 1.68–1.75 Å, 2 K at 2.48–3.11 Å
O ×1; neighbours 1 Si at 1.61 Å, 1 Al at 1.71 Å, 1 K at 3.22 Å
O ×1; neighbours 2 Si at 1.65 Å, 1 Fe at 2.44 Å, 1 K at 3.53 Å
O ×1; neighbours 1 Si at 1.62 Å, 1 Al at 1.97 Å, 1 Fe at 2.08 Å
O ×1; neighbours 1 Al at 1.77 Å, 1 Fe at 1.85 Å, 1 K at 3.04 Å
Volume 554.2 Å³ per formula unit, formation energy -2389 kcal/mol

### Sm2PtGe3
Space group Pmm2 (No. 25), 6 atoms in the conventional cell
Cell: a = 4.035 Å, b = 4.338 Å, c = 7.188 Å
Sm ×1; neighbours 2 Pt at 3.09 Å, 10 Ge at 3.16–3.21 Å, 8 Sm at 4.04–4.34 Å
Sm ×1; neighbours 8 Ge at 3.09–3.19 Å, 4 Pt at 3.21 Å, 8 Sm at 4.04–4.34 Å
Ge ×1; neighbours 3 Ge at 2.45–2.48 Å, 6 Sm at 3.13–3.20 Å
Ge ×1; neighbours 2 Pt at 2.44 Å, 1 Ge at 2.45 Å, 6 Sm at 3.09–3.21 Å
Ge ×1; neighbours 1 Pt at 2.42 Å, 2 Ge at 2.48 Å, 6 Sm at 3.16–3.19 Å
Pt ×1; neighbours 3 Ge at 2.42–2.44 Å, 6 Sm at 3.09–3.21 Å
Volume 125.8 Å³ per formula unit, formation energy -132 kcal/mol